Lowest-energy products of mixtures of solids, 0 K (calculated, machine-learned potential)

2 Bi2Se3 + 3 Hg = Bi4Se3 + 3 HgSe   -6 ± 11 kcal/mol
3 MnO + 3 K2O = K + K2Mn2O3 + K3MnO3   -34 ± 7 kcal/mol
WO2 + Pb: no products of lower energy found
SrTe + Ti: no products of lower energy found
2 PF5 + 5 Cd = 2 P + 5 CdF2   -68 ± 8 kcal/mol
Hg2F2 + HF: no products of lower energy found
KF + 2 PuF4 = KPu2F9   -25 ± 2 kcal/mol
CaBr2 + PBr5: no products of lower energy found

---

Bi2Se3 + PdSe: no products of lower energy found
GeI2 + Mn → Ge + MnI2   -41 ± 1.8 kcal/mol

---

2 Bi2Se3 + 5 Rh ⟶ RhSe2 + 4 BiRhSe   -406 ± 60 kJ/mol
4 AgF + Zr ⟶ 4 Ag + ZrF4   -1102 ± 17 kJ/mol
PdCl2 + TmCl3: no products of lower energy found
CsF + FeF3 ⟶ CsFeF4   -80 ± 4 kJ/mol
NiCl2 + Sr ⟶ Ni + SrCl2   -525 ± 8 kJ/mol
Tm2O3 + Rb: no products of lower energy found

---

Polymorphs of NaBiSe2 (±7 meV/atom)

1) Pm, 107.2 Å³ per formula unit, energy above the lowest 36 meV/atom
   Na: 6 Se at 2.97–3.09 Å
   Bi: 6 Se at 2.59–3.49 Å
   Se: 4 Bi at 2.84–3.17 Å, 2 Na at 2.98–3.09 Å
   Se: 2 Bi at 2.59–3.49 Å, 4 Na at 2.97 Å
2) Fdd2, 105.9 Å³ per formula unit, energy above the lowest 8 meV/atom
   Na: 6 Se at 2.96–3.06 Å
   Bi: 6 Se at 2.72–3.23 Å
   Se: 3 Bi at 2.72–3.23 Å, 3 Na at 2.96–3.06 Å
3) R-3m, 104.7 Å³ per formula unit, energy above the lowest 0 meV/atom
   Na: 6 Se at 3.00 Å
   Bi: 6 Se at 2.94 Å
   Se: 3 Bi at 2.94 Å, 3 Na at 3.00 Å

---

Bond lengths by coordination number

bond   neighbours  average length, median (Å)  average length, middle 80% (Å)  crystals  example
Bi–Se  3           3.32                        2.66–3.44                       9         Bi4Se3
Bi–Se  4           2.96                        2.75–3.56                       7         Pd3Bi2Se2
Bi–Se  6           2.95                        2.93–2.98                       53        NaBiSe2

---

Coordination of Bi by Se alone, 239 crystal sites

- 3: share 6%
- 4: share 8%
- 5: share 3%
- 6: share 72%
- 7: share 8%
- 8: share 3%
- other: share 1%